# Relaxed crystal structure (calculated, machine-learned potential, ±0.03 eV per atom)

MgFe6O4F8
Space group P1 (No. 1), 19 atoms in the conventional cell
Cell: a = 5.648 Å, b = 5.865 Å, c = 7.365 Å, α = 76.13 °, β = 74.28 °, γ = 69.60 °
Mg ×1 at 0.4310 0.9101 0.8272; neighbours 2 O at 1.99–2.03 Å, 4 F at 2.01–2.17 Å
Fe ×1 at 0.2920 0.4067 0.1430; neighbours 3 O at 1.84–1.95 Å, 2 F at 2.01–2.09 Å
Fe ×1 at 0.6731 0.6565 0.3421; neighbours 1 O at 1.94 Å, 5 F at 1.98–2.41 Å
Fe ×1 at 0.3951 0.3930 0.6401; neighbours 1 O at 1.87 Å, 5 F at 1.95–2.41 Å
Fe ×1 at 0.8563 0.4427 0.8484; neighbours 1 O at 1.89 Å, 5 F at 2.01–2.34 Å
Fe ×1 at 0.9792 0.0667 0.4859; neighbours 2 O at 1.85–1.90 Å, 4 F at 1.97–2.43 Å
Fe ×1 at 0.8861 0.9559 0.0397; neighbours 2 O at 1.87 Å, 2 F at 2.07 Å
O ×1 at 0.6707 0.1036 0.6622; neighbours 2 Fe at 1.85–1.87 Å, 1 Mg at 2.03 Å
O ×1 at 0.9765 0.3707 0.3223; neighbours 3 Fe at 1.90–1.95 Å
O ×1 at 0.2071 0.7149 0.9972; neighbours 2 Fe at 1.84–1.87 Å, 1 Mg at 1.99 Å
O ×1 at 0.6410 0.2687 0.0243; neighbours 3 Fe at 1.87–1.90 Å
F ×1 at 0.3503 0.9374 0.3562; neighbours 2 Fe at 1.98–2.01 Å
F ×1 at 0.0636 0.6510 0.6658; neighbours 3 Fe at 1.95–2.43 Å
F ×1 at 0.1475 0.1357 0.6739; neighbours 3 Fe at 2.06–2.34 Å, 1 Mg at 2.09 Å
F ×1 at 0.6787 0.7461 0.0044; neighbours 1 Mg at 2.01 Å, 3 Fe at 2.07–2.41 Å
F ×1 at 0.4210 0.4652 0.3508; neighbours 3 Fe at 2.01–2.08 Å
F ×1 at 0.2094 0.2351 0.9596; neighbours 3 Fe at 2.09–2.41 Å, 1 Mg at 2.17 Å
F ×1 at 0.5871 0.6401 0.6608; neighbours 1 Mg at 2.04 Å, 3 Fe at 2.14–2.25 Å
F ×1 at 0.8780 0.8999 0.3296; neighbours 3 Fe at 1.97–2.10 Å
Volume 217.2 Å³ per formula unit, formation energy -41.85 eV per formula unit